Relaxed crystal structure (computed, machine-learned potential, ±0.05 eV per atom)

### Ba5As3
Space group P6_3/mcm (No. 193), 16 atoms in the conventional cell
Cell: a = 9.448 Å, c = 7.579 Å
Ba ×6 at 0.0000 0.2582 0.7500; neighbours 5 As at 3.26–3.99 Å, 10 Ba at 4.03–4.51 Å
Ba ×4 at 0.3333 0.6667 0.5000; neighbours 6 As at 3.48 Å, 8 Ba at 3.79–4.03 Å
As ×6 at 0.6087 0.0000 0.7500; neighbours 9 Ba at 3.26–3.99 Å
Volume 292.9 Å³ per formula unit, formation energy -9.63 eV per formula unit

Relaxed crystal structure (±0.05 eV/atom)

Ba3BiAs
Space group R3 (No. 146), 15 atoms in the conventional cell
Cell: a = 8.348 Å, c = 11.739 Å
Ba ×9 at 0.9796 0.5833 0.0243; neighbours 2 As at 3.17–3.26 Å, 2 Bi at 3.59–3.64 Å, 6 Ba at 4.06–4.63 Å
Bi ×3 at 0.3333 0.6667 0.5916; neighbours 6 Ba at 3.59–3.64 Å
As ×3 at 0.3333 0.6667 0.1691; neighbours 6 Ba at 3.17–3.26 Å
Volume 236.0 Å³ per formula unit, formation energy −1.036 eV/atom